# Mixtures of solids and their lowest-energy products at 0 K (computed, from a machine-learned potential)

TbF3 + Mn: no products of lower energy found
SbF3 + Hg: no products of lower energy found
3 Hg2I2 + 2 IrI3 → 2 Ir + 6 HgI2   -35 ± 9 kcal/mol


CeF4 + HfF4: no products of lower energy found
PdSe2 + Y2Se3: no products of lower energy found
PCl3 + EuCl3: no products of lower energy found
Pm2O3 + Sr: no products of lower energy found


Ge3N4 + HoN: no products of lower energy found
RuCl3 + Lu ⟶ Ru + LuCl3   -7.22 ± 0.1 eV
CF4 + ZrF4: no products of lower energy found
AgI + Fe: no products of lower energy found


4 TaCl5 + 5 Sn → 5 SnCl2 + 2 Ta2Cl5   -1.98 ± 0.6 eV
Pm2S3 + GeS → Ge + 2 PmS2   -0.13 ± 0.2 eV
MoCl4 + 4 Cs → Mo + 4 CsCl   -13.61 ± 0.18 eV
36 PdTe + 15 Mo → 5 Mo3Te4 + 4 Pd9Te4   -1.80 ± 1.5 eV
OsSe2 + CdSe: no products of lower energy found
3 ThI4 + 4 Tm → Th + 2 ThI2 + 4 TmI2   -6.01 ± 0.4 eV
CrTe3 + Ag2Te: no products of lower energy found
MoF6 + 6 Rb → Mo + 6 RbF   -17.83 ± 0.3 eV


AsCl3 + 3 PbCl4 = 2 Cl2 + AsCl5 + 3 PbCl2   -13 ± 9 kcal/mol
PrN + BN = PrBN2   -3 ± 3 kcal/mol


WO2 + 4 Li → W + 2 Li2O
Formation energies (kJ/mol): WO2 -593; Li 0; W 0; Li2O -601.
ΔE = 1×(0) + 2×(-601) − 1×(-593) − 4×(0) = -609 ± 13 kJ/mol

2 ZrI4 + Cd → CdI2 + 2 ZrI3
Formation energies (kJ/mol): ZrI4 -498.3; Cd 0.0; CdI2 -205.5; ZrI3 -422.9.
ΔE = 1×(-205.5) + 2×(-422.9) − 2×(-498.3) − 1×(0.0) ≈ -55 ± 20 kJ/mol

4 InBr3 + 3 Al → In + 3 AlInBr4
Formation energies (kJ/mol): InBr3 -380.9; Al 0.0; In 0.0; AlInBr4 -680.4.
ΔE = 1×(0.0) + 3×(-680.4) − 4×(-380.9) − 3×(0.0) ≈ -518 ± 40 kJ/mol